J3Mn2N4 (Pnna), J = Ca, Sr and Ba (computed, from a machine-learned potential, ±0.05 eV/atom)

Ca3Mn2N4: a 5.651 Å; b 9.697 Å; c 8.979 Å; energy of formation -0.764 eV/atom. Sr3Mn2N4: a 5.872 Å; b 9.999 Å; c 9.511 Å; energy of formation -0.682 eV/atom. Ba3Mn2N4: a 6.141 Å; b 10.207 Å; c 10.002 Å; energy of formation -0.630 eV/atom.

X3N2 (Ia-3), X = Be, Mg, Ca and Ba

compound	a (Å)	X–N distance (Å)
Be3N2	8.101	1.69
Mg3N2	9.919	2.08
Ca3N2	11.424	2.44
Ba3N2	12.941	2.70

L3P2O8 (R-3m), L = Ca, Sr and Ba (±3 kJ/mol per atom)

| compound | a (Å) | c (Å) | volume per formula unit (Å³) | L–O distance (Å) | formation energy from the elements (kJ/mol) |
| --- | --- | --- | --- | --- | --- |
| Ca3P2O8 | 5.223 | 18.584 | 146.4 | 2.24 | -4078 |
| Sr3P2O8 | 5.358 | 19.695 | 163.2 | 2.42 | -4133 |
| Ba3P2O8 | 5.570 | 20.898 | 187.1 | 2.63 | -4119 |

M3PbO (Pm-3m), M = Ca, Sr and Ba

| compound | a (Å) | volume per formula unit (Å³) | energy of formation (kJ/mol) |
| --- | --- | --- | --- |
| Ca3PbO | 4.815 | 111.6 | -842 |
| Sr3PbO | 5.122 | 134.4 | -810 |
| Ba3PbO | 5.427 | 159.8 | -781 |

Q3Pm (I4/mmm), Q = La, Pr, Nd, Sm, Tb and Dy (±1.2 kcal/mol per atom)

La3Pm: a 5.241 Å; c 10.460 Å; volume per formula unit 143.6 Å³; formation energy from the elements 3 kcal/mol. Pr3Pm: a 5.107 Å; c 10.181 Å; volume per formula unit 132.8 Å³; formation energy from the elements 2 kcal/mol. Nd3Pm: a 5.080 Å; c 10.142 Å; volume per formula unit 130.9 Å³; formation energy from the elements 1 kcal/mol. Sm3Pm: a 5.040 Å; c 10.076 Å; volume per formula unit 128.0 Å³; formation energy from the elements 1 kcal/mol. Tb3Pm: a 5.010 Å; c 10.010 Å; volume per formula unit 125.6 Å³; formation energy from the elements 2 kcal/mol. Dy3Pm: a 4.981 Å; c 9.946 Å; volume per formula unit 123.4 Å³; formation energy from the elements 2 kcal/mol.

A3SbI3 (I4_132), A = Ca, Sr and Ba (±3 kJ/mol per atom)

compound  a (Å)   volume per formula unit (Å³)  formation energy (kJ/mol)
Ca3SbI3   12.639  252.4                         -1104
Sr3SbI3   13.224  289.1                         -1179
Ba3SbI3   13.913  336.7                         -1232